# Relaxed crystal structures (calculated, ±0.05 eV per atom)

BaZnPr2S5
Space group I4/mcm (No. 140), 36 atoms in the conventional cell
Cell: a = 7.812 Å, c = 13.559 Å
Ba ×4 at 0.0000 0.0000 0.2500
Pr ×8 at 0.1613 0.3387 0.0000
Zn ×4 at 0.0000 0.5000 0.2500
S ×16 at 0.8491 0.3491 0.1344
S ×4 at 0.0000 0.0000 0.5000
Volume 206.9 Å³ per formula unit, formation energy −19.26 eV per formula unit
Same arrangement of atoms: BaNd2MnS5, BaZnCe2S5, BaCoCe2S5, BaPr2MnS5

Ba4Pt
Space group P2/m (No. 10), 5 atoms in the conventional cell
Cell: a = 7.432 Å, b = 4.586 Å, c = 7.706 Å, β = 90.09 °
Ba ×2 at 0.7496 0.0000 0.1814
Ba ×2 at 0.2726 0.5000 0.3343
Pt ×1 at 0.5000 0.0000 0.5000
Volume 262.6 Å³ per formula unit, formation energy −1.74 eV per formula unit

BaPt2
Space group Fd-3m (No. 227), 24 atoms in the conventional cell, origin choice 2
Cell: a = 7.918 Å
Ba ×8 at 0.3750 0.8750 0.3750
Pt ×16 at 0.5000 0.0000 0.0000
Volume 62.1 Å³ per formula unit, formation energy −2.20 eV per formula unit
Same arrangement of atoms: ScIr2, YFe2, CeFe2, MgNi2

BaPt2S3
Space group P4_12_12 (No. 92), 72 atoms in the conventional cell
Cell: a = 11.011 Å, c = 13.092 Å
Ba ×8 at 0.3980 0.1780 0.2523
Ba ×4 at 0.8934 0.8934 0.5000
Pt ×8 at 0.1341 0.5402 0.3677
Pt ×8 at 0.8576 0.7687 0.8690
Pt ×4 at 0.6107 0.6107 0.0000
Pt ×4 at 0.8859 0.1141 0.7500
S ×8 at 0.6130 0.8186 0.2511
S ×4 at 0.0959 0.0959 0.5000
S ×8 at 0.8215 0.6115 0.9843
S ×8 at 0.0997 0.0951 0.2387
S ×8 at 0.8258 0.6049 0.4808
Volume 132.3 Å³ per formula unit, formation energy −6.48 eV per formula unit


# Relaxed crystal structure (±1.2 kcal/mol per atom)

BaPtSb
Space group P-6m2 (No. 187), 3 atoms in the conventional cell
Cell: a = 4.534 Å, c = 4.839 Å
Ba ×1 at 0.6667 0.3333 0.0000
Sb ×1 at 0.3333 0.6667 0.5000
Pt ×1 at 0.0000 0.0000 0.5000
Volume 86.1 Å³ per formula unit, formation energy -69 kcal/mol